## Relaxed crystal structures (computed, ±0.05 eV/atom)

### RbK2CoF6
Space group Fm-3m (No. 225), 40 atoms in the conventional cell
Cell: a = 8.747 Å
K ×8 at 0.2500 0.7500 0.7500; neighbours 12 F at 3.11 Å
Rb ×4 at 0.0000 0.0000 0.5000; neighbours 6 F at 2.54 Å
Co ×4 at 0.0000 0.0000 0.0000; neighbours 6 F at 1.83 Å
F ×24 at 0.0000 0.0000 0.2092; neighbours 1 Co at 1.83 Å, 1 Rb at 2.54 Å, 4 K at 3.11 Å
Volume 167.3 Å³ per formula unit, formation energy -2.652 eV/atom
Same arrangement of atoms: Cs2AgAlF6

---

### Na3OsN2
Space group P2_1/c (No. 14), 24 atoms in the conventional cell
Cell: a = 5.660 Å, b = 8.662 Å, c = 8.982 Å, β = 113.36 °
Na ×4 at 0.7371 0.0373 0.9743; neighbours 4 N at 2.42–2.49 Å
Na ×4 at 0.7960 0.4051 0.8383; neighbours 2 N at 2.41–2.55 Å
Na ×4 at 0.2383 0.2541 0.7633; neighbours 4 N at 2.58–2.63 Å
Os ×4 at 0.6387 0.1106 0.6151; neighbours 2 N at 1.76 Å
N ×4 at 0.5158 0.7919 0.9291; neighbours 1 Os at 1.76 Å, 5 Na at 2.42–2.63 Å
N ×4 at 0.0746 0.5350 0.7331; neighbours 1 Os at 1.78 Å, 5 Na at 2.41–2.60 Å
Volume 101.1 Å³ per formula unit, formation energy -0.001 eV/atom